# Crystal structures (computed, ±0.03 eV per atom)

### PdC4N8S4I2
Space group C2/c (No. 15), 76 atoms in the conventional cell
Cell: a = 14.849 Å, b = 9.917 Å, c = 9.929 Å, β = 92.59 °
Pd ×4 at 0.7500 0.2500 0.0000; neighbours 2 N at 1.98 Å, 2 S at 2.32 Å
C ×8 at 0.4824 0.8642 0.0597; neighbours 2 N at 1.29–1.37 Å, 1 S at 1.77 Å
C ×8 at 0.7646 0.1283 0.7096; neighbours 2 N at 1.18–1.29 Å
S ×8 at 0.4171 0.9166 0.9150; neighbours 1 N at 1.66 Å, 1 C at 1.77 Å
S ×8 at 0.6212 0.3493 0.9021; neighbours 1 N at 1.57 Å, 1 Pd at 2.32 Å
I ×8 at 0.1350 0.1244 0.0234; neighbours 1 N at 2.04 Å
N ×8 at 0.4659 0.7398 0.1135; neighbours 1 C at 1.37 Å, 1 S at 1.57 Å
N ×8 at 0.5478 0.9291 0.1199; neighbours 1 C at 1.29 Å, 1 S at 1.66 Å
N ×8 at 0.7638 0.1612 0.8233; neighbours 1 C at 1.18 Å, 1 Pd at 1.98 Å
N ×8 at 0.7569 0.0823 0.5884; neighbours 1 C at 1.29 Å, 1 I at 2.04 Å
Volume 365.1 Å³ per formula unit, formation energy 13.54 eV per formula unit

---

### PdC4N8S4I2
Space group C2/c (No. 15), 76 atoms in the conventional cell
Cell: a = 11.564 Å, b = 9.939 Å, c = 12.259 Å, β = 95.04 °
Pd ×4 at 0.2500 0.2500 0.0000; neighbours 2 N at 2.10 Å, 4 S at 2.33–2.38 Å
C ×8 at 0.4661 0.0992 0.1018; neighbours 2 N at 1.37 Å, 1 S at 1.61 Å
C ×8 at 0.2855 0.2348 0.7859; neighbours 2 N at 1.31–1.34 Å, 1 S at 1.79 Å
S ×8 at 0.3414 0.0477 0.0495; neighbours 1 C at 1.61 Å, 1 Pd at 2.33 Å
S ×8 at 0.1664 0.1458 0.8364; neighbours 1 C at 1.79 Å, 1 Pd at 2.38 Å
I ×8 at 0.5479 0.2919 0.8717; neighbours 2 N at 2.05–2.34 Å, 1 I at 3.09 Å
N ×8 at 0.5467 0.1987 0.1256; neighbours 1 N at 1.31 Å, 1 C at 1.37 Å
N ×8 at 0.5714 0.0768 0.1598; neighbours 1 N at 1.31 Å, 1 C at 1.37 Å
N ×8 at 0.3454 0.3006 0.8676; neighbours 1 C at 1.34 Å, 1 Pd at 2.10 Å, 1 I at 2.34 Å
N ×8 at 0.3006 0.2213 0.6817; neighbours 1 C at 1.31 Å, 1 I at 2.05 Å
Volume 350.9 Å³ per formula unit, formation energy 18.85 eV per formula unit